## Bond lengths by coordination number (calculated, from a machine-learned potential)

{"bond": "Zn–S", "neighbours": "3", "average length, median (Å)": "2.28", "average length, middle 80% (Å)": "2.25–2.34", "crystals": "7", "example": "Zn6S5Cl2"}
{"bond": "Zn–S", "neighbours": "4", "average length, median (Å)": "2.35", "average length, middle 80% (Å)": "2.32–2.37", "crystals": "217", "example": "ZnAl2S4"}
{"bond": "Zn–S", "neighbours": "6", "average length, median (Å)": "2.51", "average length, middle 80% (Å)": "2.45–2.58", "crystals": "28", "example": "ZnCr4S8"}

## Lowest-energy products of mixtures of solids, 0 K

ZnS + 2 Na -> Zn + Na2S   −41 ± 3 kcal/mol
IrSe2 + Li2Se: no products of lower energy found
Sm2Se3 + Tm -> 2 SmSe + TmSe   −51 ± 5 kcal/mol
FeI2 + Co: no products of lower energy found
3 SnI2 + 2 Pr -> 3 Sn + 2 PrI3   −177 ± 5 kcal/mol
2 BN + 3 Be -> 2 B + Be3N2   −20 ± 14 kcal/mol

## Crystal structure (±0.03 eV/atom)

### ZnS
Space group P1 (No. 1), 100 atoms in the conventional cell
Cell: a = 11.944 Å, b = 13.270 Å, c = 13.695 Å, α = 75.43 °, β = 89.19 °, γ = 88.70 °
Zn: neighbours 1 to 5 S at 2.19–2.77 Å, 0 to 2 Zn at 2.45–2.48 Å
S: neighbours 2 to 5 Zn at 2.19–2.77 Å, 0 to 1 S at 2.07–2.12 Å
Volume 42.0 Å³ per formula unit, formation energy -0.639 eV/atom

## ZnJ4S8 (R-3m), J = Ti, V, Mn, Fe and Ni (±3 kJ/mol per atom)

| compound | a (Å) | c (Å) | J–S distance (Å) | energy of formation (kJ/mol) |
| --- | --- | --- | --- | --- |
| ZnTi4S8 | 6.779 | 18.091 | 2.42 | -1708 |
| ZnV4S8 | 6.465 | 18.587 | 2.36 | -1171 |
| ZnMn4S8 | 6.867 | 17.650 | 2.36 | -908 |
| ZnFe4S8 | 6.602 | 17.962 | 2.30 | -473 |
| ZnNi4S8 | 6.691 | 17.113 | 2.26 | -444 |

## Polymorphs of Zn2SO6 (±6 kJ/mol)

A) P2_12_12_1, 99.0 Å³ per formula unit, relative energy 0.0 kJ/mol
   Zn: 5 O at 1.96–2.22 Å
   S: 4 O at 1.44–1.50 Å
   O: 0 to 1 S at 1.44–1.50 Å, 1 to 2 Zn at 1.96–2.22 Å, 0 to 1 O at 1.48 Å

B) P2_12_12_1, 100.0 Å³ per formula unit, relative energy 30.4 kJ/mol
   Zn: 5 to 6 O at 1.97–2.34 Å
   S: 4 O at 1.45–1.48 Å
   O: 0 to 1 S at 1.45–1.48 Å, 1 to 2 Zn at 1.97–2.34 Å, 0 to 1 O at 1.49 Å

## Reaction energies between solids at 0 K

2 ZnS + HfSe2 = 2 ZnSe + HfS2   -0.24 ± 0.2 eV
3 CaBr2 + 2 NdN = Ca3N2 + 2 NdBr3   5.54 ± 0.4 eV
2 RbI + SrCl2 = 2 RbCl + SrI2   0.67 ± 0.05 eV
3 SrSe + 2 GaBr3 = 3 SrBr2 + Ga2Se3   -3.76 ± 0.4 eV

## ZnM2S4 (Fd-3m), M = Al, Ga and In (±0.7 kcal/mol per atom)

| compound | a (Å) | M–S distance (Å) | formation energy (kcal/mol) |
| --- | --- | --- | --- |
| ZnAl2S4 | 9.978 | 2.40 | -208 |
| ZnGa2S4 | 10.098 | 2.44 | -136 |
| ZnIn2S4 | 10.569 | 2.59 | -135 |

## Polymorphs of Zn2S2O11 (±2 kcal/mol)

a) P1, 210.0 Å³ per formula unit, relative energy 0.0 kcal/mol; a = 7.675 Å, b = 8.157 Å, c = 8.507 Å, α = 114.5 °, β = 115.6 °, γ = 92.8 °
   Zn: 4 to 5 O at 1.89–2.13 Å
   S: 3 to 4 O at 1.42–1.60 Å
   O: 0 to 1 S at 1.42–1.60 Å, 0 to 2 Zn at 1.89–2.13 Å, 0 to 2 O at 1.20–1.50 Å
b) P1, 219.5 Å³ per formula unit, relative energy 86.0 kcal/mol; a = 6.003 Å, b = 8.218 Å, c = 9.105 Å, α = 90.9 °, β = 100.0 °, γ = 96.8 °
   Zn: 4 to 6 O at 1.88–2.30 Å
   S: 3 O at 1.45–1.60 Å
   O: 0 to 1 S at 1.45–1.60 Å, 0 to 2 Zn at 1.88–2.30 Å, 0 to 2 O at 1.21–1.36 Å

## ZnR4S8 (R-3m), R = Ti, Mn, Fe, Co and Ni (±3 kJ/mol per atom)

{"compound": "ZnTi4S8", "a (Å)": "6.969", "c (Å)": "16.872", "volume per formula unit (Å³)": "236.5", "formation energy (kJ/mol)": "-1690"}
{"compound": "ZnMn4S8", "a (Å)": "6.875", "c (Å)": "17.849", "volume per formula unit (Å³)": "243.5", "formation energy (kJ/mol)": "-912"}
{"compound": "ZnFe4S8", "a (Å)": "6.779", "c (Å)": "16.853", "volume per formula unit (Å³)": "223.6", "formation energy (kJ/mol)": "-449"}
{"compound": "ZnCo4S8", "a (Å)": "6.742", "c (Å)": "15.948", "volume per formula unit (Å³)": "209.3", "formation energy (kJ/mol)": "-487"}
{"compound": "ZnNi4S8", "a (Å)": "6.755", "c (Å)": "16.526", "volume per formula unit (Å³)": "217.7", "formation energy (kJ/mol)": "-439"}

## Polymorphs of Zn2SiO5 (±1.2 kcal/mol)

1) Imm2, 108.0 Å³ per formula unit, energy above the lowest 0.0 kcal/mol
   Zn: 4 O at 1.94–1.98 Å
   Si: 4 O at 1.62 Å
   O: 1 Si at 1.62 Å, 2 Zn at 1.94–1.96 Å
   O: 1 Si at 1.62 Å, 2 Zn at 1.97 Å
   O: 1 O at 1.45 Å, 2 Zn at 1.98 Å
   O: 2 Si at 1.63 Å
   O: 2 O at 1.45 Å
2) Imm2, 108.1 Å³ per formula unit, energy above the lowest 0.5 kcal/mol
   Zn: 4 O at 1.93–1.98 Å
   Si: 4 O at 1.62 Å
   O: 1 Si at 1.62 Å, 2 Zn at 1.93–1.96 Å
   O: 1 Si at 1.62 Å, 2 Zn at 1.98 Å
   O: 1 O at 1.45 Å, 2 Zn at 1.97 Å
   O: 2 Si at 1.63 Å
   O: 2 O at 1.45 Å